## Relaxed crystal structures (computed, from a machine-learned potential, ±6 kJ/mol per atom)

Pm2CdHg
Space group Fm-3m (No. 225), 16 atoms in the conventional cell
Cell: a = 7.509 Å
Pm ×8 at 0.7500 0.7500 0.2500
Cd ×4 at 0.0000 0.0000 0.5000
Hg ×4 at 0.5000 0.0000 0.5000
Volume 105.8 Å³ per formula unit, formation energy −190 kJ/mol
Same arrangement of atoms: Tm2PtCu, Pm2AuSi, Y2RhAu, Ac2ZnHg

PrCdHg2
Space group Fm-3m (No. 225), 16 atoms in the conventional cell
Cell: a = 7.194 Å
Pr ×4 at 0.5000 0.5000 0.0000
Cd ×4 at 0.5000 0.5000 0.5000
Hg ×8 at 0.2500 0.7500 0.7500
Volume 93.1 Å³ per formula unit, formation energy −213 kJ/mol
Same arrangement of atoms: CaYHg2, HoErZn2, Mg2PmDy, Be2CoAu

PuCdHg2
Space group Fm-3m (No. 225), 16 atoms in the conventional cell
Cell: a = 7.154 Å
Pu ×4 at 0.5000 0.5000 0.5000
Cd ×4 at 0.0000 0.5000 0.5000
Hg ×8 at 0.7500 0.7500 0.7500
Volume 91.5 Å³ per formula unit, formation energy −138 kJ/mol
Same arrangement of atoms: LiSmHg2, CrTcAl2, SrAcAu2, Ru2NbCl